# Relaxed crystal structures (calculated, from a machine-learned potential, ±0.05 eV/atom)

Cu4H10SO12
Space group Pc (No. 7), 54 atoms in the conventional cell
Cell: a = 8.787 Å, b = 5.914 Å, c = 11.195 Å, β = 102.02 °
Cu ×2 at 0.9495 0.0039 0.0313
Cu ×2 at 0.9511 0.5087 0.0393
Cu ×2 at 0.9457 0.7482 0.7838
Cu ×2 at 0.9567 0.2587 0.7821
H ×2 at 0.1792 0.2262 0.5883
H ×2 at 0.4430 0.6240 0.6148
H ×2 at 0.7279 0.7501 0.4663
H ×2 at 0.1548 0.9783 0.9139
H ×2 at 0.7453 0.9971 0.6612
H ×2 at 0.1645 0.5178 0.9177
H ×2 at 0.6663 0.6343 0.8406
H ×2 at 0.6607 0.8698 0.8976
H ×2 at 0.5496 0.3201 0.6963
H ×2 at 0.6794 0.4888 0.6779
S ×2 at 0.4507 0.9505 0.5400
O ×2 at 0.5496 0.0160 0.6561
O ×2 at 0.3636 0.7311 0.5649
O ×2 at 0.5394 0.8968 0.4481
O ×2 at 0.3280 0.8857 0.9977
O ×2 at 0.0785 0.2361 0.6105
O ×2 at 0.8651 0.4961 0.1812
O ×2 at 0.8349 0.7415 0.4564
O ×2 at 0.0427 0.0004 0.8863
O ×2 at 0.8592 0.9991 0.1760
O ×2 at 0.0525 0.4916 0.3952
O ×2 at 0.7310 0.7444 0.8929
O ×2 at 0.5732 0.4808 0.6974
Volume 284.5 Å³ per formula unit, formation energy -1.075 eV/atom

AlNI2O15
Space group P1 (No. 1), 19 atoms in the conventional cell
Cell: a = 5.567 Å, b = 6.370 Å, c = 9.338 Å, α = 97.78 °, β = 101.38 °, γ = 102.66 °
Al ×1 at 0.2665 0.1226 0.4115
I ×1 at 0.6462 0.7045 0.1767
I ×1 at 0.9297 0.2985 0.1310
N ×1 at 0.8458 0.9300 0.7925
O ×1 at 0.7468 0.7466 0.7122
O ×1 at 0.0584 0.9550 0.8734
O ×1 at 0.7331 0.0744 0.7913
O ×1 at 0.5177 0.8296 0.4336
O ×1 at 0.0240 0.1293 0.5263
O ×1 at 0.5436 0.2923 0.5603
O ×1 at 0.4439 0.9416 0.3289
O ×1 at 0.0678 0.9272 0.4952
O ×1 at 0.4753 0.3982 0.4472
O ×1 at 0.5725 0.8951 0.0274
O ×1 at 0.7546 0.5604 0.0308
O ×1 at 0.3425 0.5193 0.1431
O ×1 at 0.8975 0.4651 0.2920
O ×1 at 0.0557 0.0984 0.2286
O ×1 at 0.5786 0.1119 0.0981
Volume 311.2 Å³ per formula unit, formation energy -0.198 eV/atom

---

# Relaxed crystal structures (±0.05 eV per atom)

MnSeO3
Space group P2_1/c (No. 14), 40 atoms in the conventional cell
Cell: a = 7.993 Å, b = 8.303 Å, c = 10.432 Å, β = 124.99 °
Mn ×4 at 0.8034 0.1208 0.3761; neighbours 6 O at 2.11–2.41 Å
Mn ×4 at 0.5241 0.2031 0.5138; neighbours 6 O at 2.09–2.35 Å
Se ×4 at 0.0674 0.3692 0.2900; neighbours 3 O at 1.67–1.70 Å
Se ×4 at 0.3620 0.4960 0.6686; neighbours 3 O at 1.69–1.72 Å
O ×4 at 0.5298 0.5103 0.8691; neighbours 1 Se at 1.72 Å, 3 Mn at 2.20–2.41 Å
O ×4 at 0.3573 0.6845 0.6052; neighbours 1 Se at 1.69 Å, 2 Mn at 2.14–2.16 Å
O ×4 at 0.0295 0.4151 0.1161; neighbours 1 Se at 1.70 Å, 2 Mn at 2.11–2.14 Å
O ×4 at 0.5297 0.4102 0.6397; neighbours 1 Se at 1.69 Å, 2 Mn at 2.15–2.18 Å
O ×4 at 0.8370 0.2930 0.2336; neighbours 1 Se at 1.70 Å, 2 Mn at 2.19–2.22 Å
O ×4 at 0.2083 0.2022 0.3431; neighbours 1 Se at 1.67 Å, 1 Mn at 2.09 Å
Volume 70.9 Å³ per formula unit, formation energy -7.49 eV per formula unit

HgHOF
Space group P2_12_12_1 (No. 19), 16 atoms in the conventional cell
Cell: a = 4.921 Å, b = 5.897 Å, c = 6.855 Å
Hg ×4 at 0.7548 0.9952 0.1356; neighbours 3 O at 2.10–2.72 Å, 3 F at 2.47–2.50 Å
H ×4 at 0.1404 0.0109 0.3896; neighbours 1 O at 1.01 Å
O ×4 at 0.9650 0.0983 0.3864; neighbours 1 H at 1.01 Å, 3 Hg at 2.10–2.72 Å
F ×4 at 0.9084 0.6098 0.6137; neighbours 3 Hg at 2.47–2.50 Å
Volume 49.7 Å³ per formula unit, formation energy -4.60 eV per formula unit

Mg6CdAlO8
Space group Amm2 (No. 38), 32 atoms in the conventional cell
Cell: a = 8.399 Å, b = 6.250 Å, c = 6.272 Å
Mg ×2 at 0.5000 0.0000 0.4920; neighbours 6 O at 2.06–2.26 Å
Mg ×2 at 0.0000 0.0000 0.4985; neighbours 6 O at 2.14–2.23 Å
Mg ×8 at 0.7489 0.2438 0.2456; neighbours 6 O at 2.10–2.39 Å
Al ×2 at 0.5000 0.0000 0.9526; neighbours 4 O at 1.77–1.82 Å
Cd ×2 at 0.0000 0.0000 0.9900; neighbours 6 O at 2.21–2.49 Å
O ×4 at 0.7049 0.0000 0.0219; neighbours 1 Al at 1.77 Å, 4 Mg at 2.10–2.39 Å, 1 Cd at 2.49 Å
O ×4 at 0.7456 0.0000 0.5025; neighbours 6 Mg at 2.06–2.22 Å
O ×4 at 0.5000 0.2716 0.2718; neighbours 1 Al at 1.82 Å, 4 Mg at 2.10–2.26 Å
O ×4 at 0.0000 0.2443 0.2460; neighbours 4 Mg at 2.11–2.23 Å, 2 Cd at 2.21 Å
Volume 164.6 Å³ per formula unit, formation energy -42.92 eV per formula unit